## Median bond lengths in relaxed crystals (computed, machine-learned potential)

bond,neighbours,"average length, median (Å)","average length, middle 80% (Å)",crystals,example
Zn–O,3,1.92,1.89–2.03,120,Zn2VWO6
Cd–O,3,2.29,2.14–2.41,10,CdLaMn2O6
Hg–O,3,2.21,2.18–2.40,9,Ba2Hg3Pd7O14

---

bond	neighbours	average length, median (Å)	average length, middle 80% (Å)	crystals	example
Zn–O	4	1.98	1.94–2.05	1337	AgZnPO4
Cd–O	4	2.19	2.13–2.27	104	MgCd2Mo2Te2O12
Hg–O	4	2.19	2.01–2.28	17	Co2HgO4

---

| bond | neighbours | average length, median (Å) | average length, middle 80% (Å) | crystals | example |
| --- | --- | --- | --- | --- | --- |
| Zn(II)–S | 4 | 2.35 | 2.32–2.38 | 67 | Zn3CdS4 |
| Cd(II)–S | 4 | 2.52 | 2.49–2.66 | 28 | CdGa2S4 |
| Hg(II)–S | 4 | 2.55 | 2.50–2.61 | 13 | HgS |

---

- Zn–Se: neighbours 4, average length, median 2.46 Å, average length, middle 80% 2.44–2.49 Å, crystals 100, example AgZn2GaSe4
- Cd–Se: neighbours 4, average length, median 2.63 Å, average length, middle 80% 2.58–2.68 Å, crystals 100, example Zn4CdSe5
- Hg–Se: neighbours 4, average length, median 2.65 Å, average length, middle 80% 2.60–2.69 Å, crystals 59, example K2HgSnSe4

---

Zn–Te: neighbours 4; average length, median 2.65 Å; average length, middle 80% 2.63–2.66 Å; crystals 25; example CuZn2GaTe4. Cd–Te: neighbours 4; average length, median 2.80 Å; average length, middle 80% 2.79–2.82 Å; crystals 45; example CdTe. Hg–Te: neighbours 4; average length, median 2.80 Å; average length, middle 80% 2.78–2.86 Å; crystals 27; example MnHg2Te3.